# Relaxed crystal structures (computed, ±0.05 eV per atom)

### KSmEuWO6
Space group F-43m (No. 216), 40 atoms in the conventional cell
Cell: a = 8.342 Å
K ×4 at 0.5000 0.5000 0.5000; neighbours 12 O at 2.95 Å
Sm ×4 at 0.7500 0.2500 0.7500; neighbours 6 O at 2.26 Å
Eu ×4 at 0.0000 0.0000 0.0000; neighbours 12 O at 2.95 Å
W ×4 at 0.7500 0.7500 0.7500; neighbours 6 O at 1.91 Å
O ×24 at 0.5206 0.7500 0.7500; neighbours 1 W at 1.91 Å, 1 Sm at 2.26 Å, 2 K at 2.95 Å, 2 Eu at 2.95 Å
Volume 145.1 Å³ per formula unit, formation energy -28.75 eV per formula unit
Same arrangement of atoms: NdEuFeHfO6, NaSrCeNbO6, KSrLaWO6, KEuHfTiO6

### CeSe2
Space group P1 (No. 1), 72 atoms in the conventional cell
Cell: a = 11.424 Å, b = 12.527 Å, c = 14.235 Å, α = 92.11 °, β = 92.92 °, γ = 91.97 °
Ce: neighbours 7 to 9 Se at 2.78–4.00 Å
Se: neighbours 0 to 2 Se at 2.35–2.46 Å, 2 to 6 Ce at 2.78–4.00 Å
Volume 84.7 Å³ per formula unit, formation energy -5.25 eV per formula unit

### Ca2Si
Space group Fm-3m (No. 225), 12 atoms in the conventional cell
Cell: a = 7.145 Å
Ca ×8 at 0.2500 0.7500 0.2500; neighbours 4 Si at 3.09 Å, 6 Ca at 3.57 Å
Si ×4 at 0.0000 0.0000 0.0000; neighbours 8 Ca at 3.09 Å
Volume 91.2 Å³ per formula unit, formation energy -1.43 eV per formula unit
Same arrangement of atoms: PtSn2, Li2C, Ir2P, Mg2Pb

### CsMoH2C2SO7
Space group P2_1/c (No. 14), 112 atoms in the conventional cell
Cell: a = 9.520 Å, b = 16.433 Å, c = 12.188 Å, β = 116.42 °
Cs ×4 at 0.9733 0.9008 0.7263; neighbours 9 O at 3.01–3.74 Å, 3 S at 3.57–4.45 Å
Cs ×4 at 0.4755 0.5112 0.1966; neighbours 11 O at 2.93–3.52 Å, 1 S at 4.18 Å
Mo ×4 at 0.2057 0.6366 0.8761; neighbours 4 O at 1.70–2.22 Å, 2 S at 2.30–2.31 Å, 1 Mo at 2.81 Å
Mo ×4 at 0.8882 0.6338 0.8267; neighbours 4 O at 1.69–2.22 Å, 2 S at 2.30 Å, 1 Mo at 2.81 Å
H ×4 at 0.4338 0.6971 0.0961; neighbours 1 O at 0.99 Å
H ×4 at 0.5158 0.6900 0.0112; neighbours 1 O at 0.99 Å
H ×4 at 0.5771 0.6651 0.6761; neighbours 1 O at 0.99 Å
H ×4 at 0.6582 0.6571 0.5909; neighbours 1 O at 0.98 Å
C ×4 at 0.3106 0.7889 0.7980; neighbours 2 O at 1.22–1.28 Å, 1 C at 1.54 Å
C ×4 at 0.3751 0.7177 0.7513; neighbours 2 O at 1.24–1.27 Å, 1 C at 1.54 Å
C ×4 at 0.7635 0.7962 0.8592; neighbours 2 O at 1.22–1.29 Å, 1 C at 1.55 Å
C ×4 at 0.7115 0.7349 0.9304; neighbours 2 O at 1.24–1.27 Å, 1 C at 1.55 Å
S ×4 at 0.1005 0.6690 0.0074; neighbours 2 Mo at 2.30 Å, 2 Cs at 3.57–4.18 Å
S ×4 at 0.9901 0.6325 0.6863; neighbours 2 Mo at 2.31 Å, 2 Cs at 3.93–4.45 Å
O ×4 at 0.2586 0.5369 0.9026; neighbours 1 Mo at 1.70 Å, 3 Cs at 3.04–3.35 Å
O ×4 at 0.8627 0.5345 0.8502; neighbours 1 Mo at 1.69 Å, 2 Cs at 3.07–3.10 Å
O ×4 at 0.4383 0.6625 0.0316; neighbours 2 H at 0.99 Å, 1 Mo at 2.22 Å, 1 Cs at 3.12 Å
O ×4 at 0.6564 0.6330 0.6637; neighbours 2 H at 0.98 Å, 1 Mo at 2.22 Å, 1 Cs at 3.46 Å
O ×4 at 0.2308 0.7642 0.8532; neighbours 1 C at 1.28 Å, 1 Mo at 2.14 Å, 1 Cs at 3.17 Å
O ×4 at 0.3466 0.6476 0.7795; neighbours 1 C at 1.27 Å, 1 Mo at 2.15 Å, 1 Cs at 3.05 Å
O ×4 at 0.3347 0.8595 0.7808; neighbours 1 C at 1.22 Å, 2 Cs at 2.93–3.27 Å
O ×4 at 0.4529 0.7305 0.6942; neighbours 1 C at 1.24 Å
O ×4 at 0.8307 0.7606 0.8010; neighbours 1 C at 1.29 Å, 1 Mo at 2.14 Å, 1 Cs at 3.01 Å
O ×4 at 0.7446 0.6610 0.9206; neighbours 1 C at 1.27 Å, 1 Mo at 2.19 Å, 2 Cs at 3.43–3.53 Å
O ×4 at 0.7381 0.8691 0.8586; neighbours 1 C at 1.22 Å, 2 Cs at 3.10–3.33 Å
O ×4 at 0.6379 0.7577 0.9869; neighbours 1 C at 1.24 Å
O ×4 at 0.6694 0.4836 0.5117; neighbours 1 O at 1.21 Å, 2 Cs at 3.47–3.74 Å
O ×4 at 0.2438 0.9435 0.0150; neighbours 1 O at 1.21 Å, 2 Cs at 3.38–3.52 Å
Volume 213.4 Å³ per formula unit, formation energy -18.68 eV per formula unit

### Ba3NiIrRuO9
Space group P-3m1 (No. 164), 30 atoms in the conventional cell
Cell: a = 5.727 Å, c = 14.107 Å
Ba ×2 at 0.3333 0.6667 0.5892; neighbours 12 O at 2.87–2.91 Å
Ba ×2 at 0.6667 0.3333 0.0871; neighbours 12 O at 2.86–2.92 Å
Ba ×2 at 0.0000 0.0000 0.2489; neighbours 12 O at 2.87–2.91 Å
Ni ×1 at 0.0000 0.0000 0.5000; neighbours 6 O at 2.05 Å
Ni ×1 at 0.0000 0.0000 0.0000; neighbours 6 O at 2.05 Å
Ir ×2 at 0.6667 0.3333 0.8436; neighbours 6 O at 1.93–2.01 Å, 1 Ru at 2.69 Å
Ru ×2 at 0.3333 0.6667 0.3474; neighbours 6 O at 1.90–2.04 Å, 1 Ir at 2.69 Å
O ×6 at 0.4859 0.5141 0.2503; neighbours 1 Ir at 2.01 Å, 1 Ru at 2.04 Å, 4 Ba at 2.87–2.92 Å
O ×6 at 0.1693 0.8307 0.0833; neighbours 1 Ir at 1.93 Å, 1 Ni at 2.05 Å, 4 Ba at 2.86–2.90 Å
O ×6 at 0.8298 0.1702 0.5826; neighbours 1 Ru at 1.90 Å, 1 Ni at 2.05 Å, 4 Ba at 2.87–2.91 Å
Volume 200.3 Å³ per formula unit, formation energy -29.26 eV per formula unit
Same arrangement of atoms: Ba3ZnIrRuO9, Ba3YRuPtO9, Ba3MgIrRuO9

### Tm3Cu4Sn4
Space group C2/m (No. 12), 22 atoms in the conventional cell
Cell: a = 15.900 Å, b = 4.370 Å, c = 6.870 Å, β = 114.78 °
Tm ×2 at 0.0000 0.0000 0.0000; neighbours 6 Sn at 3.00–3.13 Å, 8 Cu at 3.39–3.70 Å, 6 Tm at 3.81–4.37 Å
Tm ×4 at 0.3695 0.5000 0.3554; neighbours 6 Cu at 3.03–3.26 Å, 8 Sn at 3.10–3.84 Å, 5 Tm at 3.78–4.37 Å
Cu ×4 at 0.1836 0.5000 0.3792; neighbours 4 Sn at 2.60–2.67 Å, 3 Cu at 2.61–3.01 Å, 5 Tm at 3.03–3.70 Å
Cu ×4 at 0.1589 0.5000 0.9783; neighbours 4 Sn at 2.57–2.73 Å, 1 Cu at 2.61 Å, 5 Tm at 3.06–3.39 Å
Sn ×4 at 0.2832 0.5000 0.8002; neighbours 6 Cu at 2.60–2.73 Å, 5 Tm at 3.10–3.84 Å
Sn ×4 at 0.4902 0.0000 0.6928; neighbours 2 Cu at 2.57–2.60 Å, 1 Sn at 2.79 Å, 6 Tm at 3.00–3.24 Å
Volume 216.7 Å³ per formula unit, formation energy -6.70 eV per formula unit

---

### LiHCO2
Space group C2/c (No. 15), 160 atoms in the conventional cell
Cell: a = 11.929 Å, b = 11.936 Å, c = 13.472 Å, β = 100.10 °
Li ×8 at 0.5029 0.3300 0.0073
Li ×8 at 0.0818 0.9768 0.1592
Li ×8 at 0.3327 0.0585 0.7527
Li ×8 at 0.5077 0.0961 0.9117
H ×8 at 0.7699 0.8820 0.0781
H ×8 at 0.2670 0.8630 0.9731
H ×8 at 0.5712 0.2001 0.1860
H ×8 at 0.3372 0.3213 0.7381
C ×8 at 0.8421 0.9109 0.1347
C ×8 at 0.2509 0.8935 0.0464
C ×8 at 0.5522 0.1364 0.1262
C ×8 at 0.3907 0.2919 0.8083
O ×8 at 0.4396 0.4014 0.1137
O ×8 at 0.8192 0.9502 0.2153
O ×8 at 0.1496 0.8967 0.0591
O ×8 at 0.3362 0.9219 0.1099
O ×8 at 0.5712 0.0361 0.1504
O ×8 at 0.5139 0.1710 0.0389
O ×8 at 0.4039 0.1887 0.8200
O ×8 at 0.4337 0.3657 0.8699
Volume 59.0 Å³ per formula unit, formation energy -7.42 eV per formula unit

---

### KV4O10
Space group Cm (No. 8), 30 atoms in the conventional cell
Cell: a = 11.592 Å, b = 3.668 Å, c = 9.373 Å, β = 91.44 °
K ×2 at 0.5928 0.0000 0.4734
V ×2 at 0.9398 0.0000 0.1547
V ×2 at 0.5606 0.5000 0.8468
V ×2 at 0.7378 0.5000 0.1555
V ×2 at 0.7628 0.0000 0.8433
O ×2 at 0.9035 0.5000 0.1278
O ×2 at 0.5970 0.0000 0.8744
O ×2 at 0.7207 0.5000 0.3249
O ×2 at 0.7730 0.0000 0.6742
O ×2 at 0.5817 0.5000 0.0938
O ×2 at 0.9176 0.0000 0.9045
O ×2 at 0.9583 0.0000 0.3252
O ×2 at 0.5475 0.5000 0.6755
O ×2 at 0.7625 0.0000 0.1130
O ×2 at 0.7378 0.5000 0.8892
Volume 199.2 Å³ per formula unit, formation energy -36.27 eV per formula unit